# Crystal structures (computed, ±0.05 eV/atom)

### LiFeSiO4
Space group Pc (No. 7), 14 atoms in the conventional cell
Cell: a = 4.981 Å, b = 5.371 Å, c = 7.934 Å, β = 128.10 °
Li ×2 at 0.2415 0.8450 0.7572; neighbours 4 O at 1.95–2.04 Å
Fe ×2 at 0.9907 0.6682 0.0074; neighbours 4 O at 1.86 Å
Si ×2 at 0.7373 0.1668 0.7596; neighbours 4 O at 1.63 Å
O ×2 at 0.0243 0.3302 0.9713; neighbours 1 Si at 1.63 Å, 1 Fe at 1.86 Å, 1 Li at 2.04 Å
O ×2 at 0.8758 0.8836 0.7870; neighbours 1 Si at 1.63 Å, 1 Fe at 1.87 Å, 1 Li at 1.99 Å
O ×2 at 0.3863 0.1715 0.7330; neighbours 1 Si at 1.63 Å, 1 Fe at 1.86 Å, 1 Li at 1.95 Å
O ×2 at 0.6544 0.2809 0.5413; neighbours 1 Si at 1.63 Å, 1 Fe at 1.87 Å, 1 Li at 2.01 Å
Volume 83.5 Å³ per formula unit, formation energy -2.443 eV/atom

### MnNiP2
Space group Pmc2_1 (No. 26), 8 atoms in the conventional cell
Cell: a = 3.191 Å, b = 5.713 Å, c = 5.198 Å
Mn ×2 at 0.0000 0.9408 0.4964; neighbours 6 P at 2.21–2.35 Å, 4 Mn at 2.69–3.19 Å, 2 Ni at 2.76 Å
Ni ×2 at 0.5000 0.5473 0.4984; neighbours 6 P at 2.27–2.42 Å, 2 Ni at 2.65 Å, 2 Mn at 2.76 Å
P ×2 at 0.0000 0.3172 0.3144; neighbours 2 Mn at 2.21–2.35 Å, 4 Ni at 2.28–2.42 Å
P ×2 at 0.5000 0.1708 0.6908; neighbours 2 Ni at 2.27–2.37 Å, 4 Mn at 2.30–2.34 Å
Volume 47.4 Å³ per formula unit, formation energy -0.526 eV/atom

### LiBa3Ti3O8
Space group P1 (No. 1), 15 atoms in the conventional cell
Cell: a = 5.778 Å, b = 5.842 Å, c = 7.492 Å, α = 100.29 °, β = 90.19 °, γ = 119.28 °
Ba ×1 at 0.9838 0.9738 0.9733; neighbours 11 O at 2.67–3.29 Å
Ba ×1 at 0.3589 0.7298 0.2984; neighbours 11 O at 2.67–3.40 Å
Ba ×1 at 0.6114 0.2243 0.7187; neighbours 9 O at 2.68–3.16 Å
Li ×1 at 0.8318 0.6646 0.5472; neighbours 3 O at 1.87–1.89 Å
Ti ×1 at 0.0624 0.1334 0.4182; neighbours 3 O at 1.79–1.83 Å
Ti ×1 at 0.3087 0.6282 0.8412; neighbours 5 O at 1.81–2.24 Å
Ti ×1 at 0.6787 0.3678 0.1582; neighbours 6 O at 1.89–2.18 Å
O ×1 at 0.9957 0.4644 0.9983; neighbours 2 Ti at 2.07 Å, 4 Ba at 2.68–3.05 Å
O ×1 at 0.1239 0.7099 0.6932; neighbours 1 Ti at 1.81 Å, 1 Li at 1.89 Å, 4 Ba at 2.74–3.26 Å
O ×1 at 0.4802 0.4590 0.0126; neighbours 2 Ti at 1.89–2.24 Å, 4 Ba at 2.69–3.06 Å
O ×1 at 0.5885 0.6883 0.7033; neighbours 1 Ti at 1.84 Å, 1 Li at 1.87 Å, 4 Ba at 2.67–3.40 Å
O ×1 at 0.3941 0.2615 0.3517; neighbours 2 Ti at 1.79–2.13 Å, 4 Ba at 2.94–3.29 Å
O ×1 at 0.4896 0.9675 0.0133; neighbours 2 Ti at 1.93–2.10 Å, 4 Ba at 2.67–2.96 Å
O ×1 at 0.8713 0.2777 0.3465; neighbours 2 Ti at 1.81–2.08 Å, 4 Ba at 2.85–3.28 Å
O ×1 at 0.8808 0.7728 0.3241; neighbours 2 Ti at 1.83–2.18 Å, 1 Li at 1.87 Å, 3 Ba at 2.90–3.01 Å
Volume 215.8 Å³ per formula unit, formation energy -2.946 eV/atom

### Mg5Pt
Space group C2/m (No. 12), 12 atoms in the conventional cell
Cell: a = 10.397 Å, b = 3.423 Å, c = 6.980 Å, β = 109.63 °
Mg ×4 at 0.1610 0.5000 0.2983; neighbours 2 Pt at 2.78 Å, 11 Mg at 3.00–3.42 Å
Mg ×2 at 0.5000 0.5000 0.5000; neighbours 12 Mg at 2.97–3.42 Å
Mg ×4 at 0.1454 0.5000 0.8552; neighbours 2 Pt at 2.70 Å, 10 Mg at 2.97–3.42 Å
Pt ×2 at 0.0000 0.0000 0.0000; neighbours 8 Mg at 2.70–2.78 Å
Volume 117.0 Å³ per formula unit, formation energy -0.275 eV/atom